## Crystal structures (calculated, machine-learned potential, ±3 kJ/mol per atom)

MoWS4
Space group P-3m1 (No. 164), 12 atoms in the conventional cell
Cell: a = 3.148 Å, c = 33.049 Å
Mo ×2 at 0.3333 0.6667 0.0927
W ×2 at 0.3333 0.6667 0.7211
S ×2 at 0.3333 0.6667 0.9546
S ×2 at 0.3333 0.6667 0.3263
S ×2 at 0.6667 0.3333 0.7687
S ×2 at 0.6667 0.3333 0.1400
Volume 141.8 Å³ per formula unit, formation energy -527 kJ/mol

---

NaBiCSO7
Space group P2_1 (No. 4), 22 atoms in the conventional cell
Cell: a = 5.336 Å, b = 6.754 Å, c = 9.446 Å, β = 99.95 °
Na ×2 at 0.3366 0.4624 0.3304
Bi ×2 at 0.7648 0.7366 0.1345
C ×2 at 0.8566 0.7421 0.4151
S ×2 at 0.7871 0.2644 0.1001
O ×2 at 0.1064 0.2643 0.4553
O ×2 at 0.6243 0.7458 0.3336
O ×2 at 0.0358 0.7140 0.3362
O ×2 at 0.7734 0.0722 0.1714
O ×2 at 0.6093 0.4022 0.1555
O ×2 at 0.2960 0.7446 0.0579
O ×2 at 0.0422 0.3492 0.1266
Volume 167.7 Å³ per formula unit, formation energy -1681 kJ/mol